# Crystal structures of K2W2O5 (computed, ±6 kJ/mol)

A) Imma, 121.2 Å³ per formula unit, relative energy 0.0 kJ/mol
   K: 10 O at 2.71–2.82 Å
   W: 4 to 6 O at 1.91–2.01 Å
   O: 2 W at 1.91–2.01 Å, 4 K at 2.71–2.82 Å
B) P1, 149.8 Å³ per formula unit, relative energy 69.5 kJ/mol
   K: 6 to 9 O at 2.53–3.44 Å
   W: 4 to 6 O at 1.76–2.10 Å
   O: 1 to 2 W at 1.76–2.10 Å, 2 to 4 K at 2.53–3.44 Å
C) P1, 147.4 Å³ per formula unit, relative energy 56.4 kJ/mol
   K: 7 to 8 O at 2.45–3.29 Å
   W: 4 to 6 O at 1.72–2.15 Å, 0 to 1 W at 2.78 Å
   O: 1 to 2 W at 1.72–2.15 Å, 1 to 4 K at 2.45–3.29 Å

# Crystal structures of K2WO4 (±1.1 kcal/mol)

a) P2_1/c, 127.1 Å³ per formula unit, energy above the lowest 2.0 kcal/mol; a = 6.260 Å, b = 7.716 Å, c = 11.821 Å, β = 117.0 °
   K (0.781, 0.338, 0.066): 8 O at 2.58–3.54 Å
   K (0.505, 0.502, 0.286): 8 O at 2.72–3.13 Å
   W (0.854, 0.783, 0.082): 4 O at 1.77–1.79 Å
   O (0.776, 0.005, 0.052): 1 W at 1.77 Å, 3 K at 2.58–3.13 Å
   O (0.672, 0.684, 0.144): 1 W at 1.78 Å, 4 K at 2.74–3.00 Å
   O (0.786, 0.826, 0.437): 1 W at 1.78 Å, 5 K at 2.73–3.54 Å
   O (0.836, 0.257, 0.309): 1 W at 1.79 Å, 4 K at 2.72–3.30 Å

b) C2/m, 125.5 Å³ per formula unit, energy above the lowest 0.0 kcal/mol; a = 12.291 Å, b = 6.047 Å, c = 7.494 Å, β = 115.7 °
   K (0.492, 0.000, 0.266): 8 O at 2.67–3.19 Å
   K (0.345, 0.500, 0.753): 8 O at 2.64–3.20 Å
   W (0.324, 0.500, 0.274): 4 O at 1.78 Å
   O (0.358, 0.260, 0.426): 1 W at 1.78 Å, 4 K at 2.75–2.91 Å
   O (0.087, 0.000, 0.861): 1 W at 1.78 Å, 4 K at 2.64–3.19 Å
   O (0.166, 0.500, 0.115): 1 W at 1.78 Å, 4 K at 2.67–3.20 Å

# Crystal structures of K2YTiP3O12 (±12 kJ/mol)

a) P2_13, 257.8 Å³ per formula unit, energy above the lowest 0.4 kJ/mol
   K: 9 to 12 O at 2.75–3.50 Å
   Y: 6 O at 2.22 Å
   Ti: 6 O at 1.94 Å
   P: 4 O at 1.51–1.55 Å
   O: 1 P at 1.51–1.55 Å, 0 to 1 Y at 2.22 Å, 1 to 2 K at 2.75–3.50 Å, 0 to 1 Ti at 1.94 Å

b) P1, 256.4 Å³ per formula unit, energy above the lowest 0.0 kJ/mol
   K: 9 to 15 O at 2.62–3.55 Å
   Y: 6 O at 2.13–2.30 Å
   Ti: 6 O at 1.84–2.03 Å
   P: 4 O at 1.51–1.57 Å
   O: 1 P at 1.51–1.57 Å, 0 to 1 Y at 2.13–2.30 Å, 0 to 3 K at 2.62–3.55 Å, 0 to 1 Ti at 1.84–2.03 Å

# Crystal structures of K2ZnBr4 (±7 meV/atom)

A) P2_1/m, 224.3 Å³ per formula unit, relative energy 2 meV/atom; a = 7.215 Å, b = 7.332 Å, c = 8.948 Å, β = 108.6 °
   K (0.771, 0.250, 0.570): 8 Br at 3.27–3.81 Å
   K (0.715, 0.250, 0.051): 9 Br at 3.23–4.22 Å
   Zn (0.280, 0.250, 0.204): 4 Br at 2.40 Å
   Br (0.099, 0.250, 0.927): 1 Zn at 2.40 Å, 5 K at 3.30–4.22 Å
   Br (0.082, 0.250, 0.373): 1 Zn at 2.40 Å, 4 K at 3.23–3.81 Å
   Br (0.503, 0.996, 0.263): 1 Zn at 2.41 Å, 4 K at 3.29–3.37 Å
B) P2_1, 225.0 Å³ per formula unit, relative energy 0 meV/atom; a = 7.216 Å, b = 7.418 Å, c = 8.869 Å, β = 108.5 °
   K (0.269, 0.225, 0.070): 7 Br at 3.28–3.42 Å
   K (0.214, 0.227, 0.551): 7 Br at 3.24–3.47 Å
   Zn (0.778, 0.261, 0.703): 4 Br at 2.40–2.42 Å
   Br (0.595, 0.295, 0.426): 1 Zn at 2.40 Å, 3 K at 3.31–3.47 Å
   Br (0.580, 0.285, 0.873): 1 Zn at 2.40 Å, 3 K at 3.24–3.42 Å
   Br (0.976, 0.994, 0.755): 1 Zn at 2.40 Å, 4 K at 3.29–3.39 Å
   Br (0.023, 0.498, 0.769): 1 Zn at 2.42 Å, 4 K at 3.29–3.37 Å

# Crystal structures of K2ZnH8N4 (±10 kJ/mol)

1) P-1, 164.9 Å³ per formula unit, relative energy 0.0 kJ/mol; a = 6.616 Å, b = 7.432 Å, c = 7.787 Å, α = 73.3 °, β = 85.3 °, γ = 64.2 °
   K: 6 N at 2.78–3.26 Å
   Zn: 4 N at 2.05–2.07 Å
   H: 1 N at 1.02 Å
   N: 2 H at 1.02 Å, 1 Zn at 2.05–2.07 Å, 3 K at 2.78–3.26 Å
2) P2_1/c, 158.7 Å³ per formula unit, relative energy 3.5 kJ/mol; a = 7.318 Å, b = 6.768 Å, c = 13.186 Å, β = 103.6 °
   K: 6 N at 2.77–3.32 Å
   Zn: 4 N at 2.03–2.06 Å
   H: 1 N at 1.02 Å
   N: 2 H at 1.02 Å, 1 Zn at 2.03–2.06 Å, 3 K at 2.77–3.32 Å

# Crystal structures of K2ZrF6 (±1.4 kcal/mol)

a) C2/c, 127.0 Å³ per formula unit, energy above the lowest 0.0 kcal/mol; a = 6.509 Å, b = 11.313 Å, c = 6.898 Å, β = 90.7 °
   K (0.477, 0.157, 0.497): 10 F at 2.65–3.17 Å
   Zr (0.500, 0.453, 0.250): 8 F at 2.04–2.19 Å
   F (0.539, 0.401, 0.955): 2 Zr at 2.14–2.19 Å, 2 K at 2.77–2.93 Å
   F (0.309, 0.307, 0.221): 1 Zr at 2.08 Å, 4 K at 2.67–2.77 Å
   F (0.209, 0.485, 0.788): 1 Zr at 2.04 Å, 4 K at 2.65–3.17 Å

b) Cmcm, 127.0 Å³ per formula unit, energy above the lowest 0.4 kcal/mol; a = 6.536 Å, b = 11.371 Å, c = 6.834 Å
   K (0.500, 0.345, 1.000): 11 F at 2.68–3.34 Å
   Zr (0.000, 0.448, 0.750): 8 F at 2.03–2.21 Å
   F (0.500, 0.100, 0.548): 2 Zr at 2.11–2.21 Å, 3 K at 2.80–3.34 Å
   F (0.691, 0.199, 0.250): 1 Zr at 2.09 Å, 4 K at 2.68 Å
   F (0.707, 0.491, 0.250): 1 Zr at 2.03 Å, 4 K at 2.74–2.87 Å